# Crystal structures (computed, ±0.03 eV/atom)

FeTiO3
Space group P-1 (No. 2), 10 atoms in the conventional cell
Cell: a = 5.052 Å, b = 5.059 Å, c = 5.484 Å, α = 91.26 °, β = 116.43 °, γ = 119.57 °
Ti ×2 at 0.7076 0.8525 0.5623; neighbours 6 O at 1.86–2.10 Å
Fe ×2 at 0.2869 0.6426 0.9357; neighbours 6 O at 2.03–2.22 Å
O ×2 at 0.8290 0.7748 0.2634; neighbours 2 Ti at 1.88–2.08 Å, 2 Fe at 2.03–2.22 Å
O ×2 at 0.2177 0.4371 0.2680; neighbours 2 Ti at 1.86–2.08 Å, 2 Fe at 2.08–2.19 Å
O ×2 at 0.4850 0.0417 0.2609; neighbours 2 Ti at 1.87–2.10 Å, 2 Fe at 2.10–2.13 Å
Volume 51.9 Å³ per formula unit, formation energy -2.573 eV/atom

---

Fe2TiO5
Space group Cmc2_1 (No. 36), 32 atoms in the conventional cell
Cell: a = 3.725 Å, b = 9.732 Å, c = 9.914 Å
Ti ×4 at 0.5000 0.3672 0.0625; neighbours 6 O at 1.81–2.13 Å
Fe ×4 at 0.5000 0.3619 0.4336; neighbours 6 O at 1.89–2.21 Å
Fe ×4 at 0.5000 0.3094 0.7522; neighbours 6 O at 1.91–2.16 Å
O ×4 at 0.5000 0.4552 0.6176; neighbours 1 Ti at 1.81 Å, 2 Fe at 1.95–2.04 Å
O ×4 at 0.5000 0.4501 0.8859; neighbours 2 Fe at 1.89–1.91 Å, 1 Ti at 1.93 Å
O ×4 at 0.0000 0.3155 0.0724; neighbours 2 Ti at 1.93 Å, 2 Fe at 2.16–2.21 Å
O ×4 at 0.0000 0.3059 0.4306; neighbours 3 Fe at 1.94–2.09 Å, 1 Ti at 2.13 Å
O ×4 at 0.5000 0.2635 0.2452; neighbours 3 Fe at 1.99–2.10 Å, 1 Ti at 2.07 Å
Volume 89.8 Å³ per formula unit, formation energy -2.275 eV/atom

---

Fe2TiO4
Space group Cm (No. 8), 112 atoms in the conventional cell
Cell: a = 10.554 Å, b = 5.928 Å, c = 19.816 Å, β = 98.53 °
Ti ×2 at 0.1641 0.0000 0.9692; neighbours 4 O at 1.81–1.85 Å
Ti ×2 at 0.1329 0.5000 0.8735; neighbours 6 O at 1.91–2.08 Å
Ti ×2 at 0.3781 0.5000 0.6229; neighbours 6 O at 1.95–2.02 Å
Ti ×2 at 0.2469 0.5000 0.7452; neighbours 6 O at 1.87–2.04 Å
Ti ×2 at 0.1247 0.0000 0.3718; neighbours 6 O at 1.92–2.04 Å
Ti ×2 at 0.0094 0.0000 0.5002; neighbours 6 O at 1.87–2.03 Å
Ti ×2 at 0.3889 0.0000 0.1239; neighbours 6 O at 1.86–2.20 Å
Ti ×2 at 0.2512 0.0000 0.2461; neighbours 6 O at 1.91–2.05 Å
Fe ×2 at 0.4996 0.0000 0.0011; neighbours 6 O at 1.99–2.19 Å
Fe ×2 at 0.4114 0.0000 0.7251; neighbours 4 O at 1.96–2.02 Å
Fe ×4 at 0.3774 0.7443 0.8755; neighbours 6 O at 2.02–2.21 Å
Fe ×2 at 0.1655 0.5000 0.4698; neighbours 4 O at 1.97–2.03 Å
Fe ×4 at 0.1270 0.2503 0.6256; neighbours 6 O at 2.04–2.18 Å
Fe ×2 at 0.0857 0.0000 0.7801; neighbours 4 O at 1.97–2.03 Å
Fe ×2 at 0.4090 0.5000 0.2194; neighbours 4 O at 1.97–2.03 Å
Fe ×4 at 0.3729 0.2513 0.3753; neighbours 6 O at 2.04–2.17 Å
Fe ×2 at 0.3414 0.0000 0.5273; neighbours 4 O at 1.94–2.02 Å
Fe ×4 at 0.1193 0.7494 0.1241; neighbours 6 O at 1.99–2.17 Å
Fe ×2 at 0.0855 0.5000 0.2832; neighbours 4 O at 1.97–2.00 Å
Fe ×2 at 0.3308 0.5000 0.0330; neighbours 4 O at 1.95–1.98 Å
O ×4 at 0.0716 0.7490 0.9349; neighbours 2 Ti at 1.85–2.08 Å, 2 Fe at 2.19–2.21 Å
O ×2 at 0.4602 0.0000 0.8247; neighbours 1 Ti at 1.93 Å, 3 Fe at 1.96–2.08 Å
O ×2 at 0.3208 0.0000 0.9380; neighbours 1 Ti at 1.85 Å, 3 Fe at 2.10 Å
O ×4 at 0.3143 0.7236 0.6872; neighbours 2 Ti at 1.96–2.02 Å, 2 Fe at 2.02–2.17 Å
O ×2 at 0.4158 0.5000 0.8102; neighbours 3 Fe at 1.97–2.02 Å, 1 Ti at 2.04 Å
O ×2 at 0.2938 0.5000 0.9321; neighbours 1 Ti at 1.91 Å, 3 Fe at 1.98–2.10 Å
O ×4 at 0.1915 0.7231 0.8123; neighbours 2 Ti at 1.96–2.02 Å, 2 Fe at 2.03–2.17 Å
O ×2 at 0.2037 0.5000 0.5731; neighbours 1 Ti at 1.96 Å, 3 Fe at 2.03–2.04 Å
O ×2 at 0.0826 0.5000 0.6942; neighbours 1 Ti at 1.87 Å, 3 Fe at 1.99–2.11 Å
O ×4 at 0.0599 0.2247 0.4370; neighbours 2 Ti at 1.96–2.04 Å, 2 Fe at 2.03–2.17 Å
O ×2 at 0.1686 0.0000 0.5565; neighbours 1 Ti at 1.87 Å, 3 Fe at 1.99–2.11 Å
O ×2 at 0.0496 0.0000 0.6775; neighbours 1 Ti at 1.97 Å, 3 Fe at 2.01–2.04 Å
O ×4 at 0.4399 0.7225 0.5632; neighbours 2 Ti at 1.95–2.03 Å, 2 Fe at 2.02–2.18 Å
O ×2 at 0.4561 0.5000 0.3194; neighbours 1 Ti at 1.92 Å, 3 Fe at 1.97–2.11 Å
O ×2 at 0.3355 0.5000 0.4404; neighbours 3 Fe at 1.97–2.04 Å, 1 Ti at 2.03 Å
O ×4 at 0.3062 0.2216 0.1865; neighbours 2 Ti at 1.91–2.09 Å, 2 Fe at 2.03–2.17 Å
O ×2 at 0.4115 0.0000 0.3097; neighbours 1 Ti at 1.95 Å, 3 Fe at 1.98–2.06 Å
O ×2 at 0.2904 0.0000 0.4293; neighbours 3 Fe at 1.94–2.10 Å, 1 Ti at 1.94 Å
O ×4 at 0.1874 0.2230 0.3124; neighbours 2 Ti at 1.95–2.05 Å, 2 Fe at 2.00–2.17 Å
O ×2 at 0.1975 0.0000 0.0618; neighbours 2 Ti at 1.81–2.20 Å, 2 Fe at 2.17 Å
O ×2 at 0.0823 0.0000 0.1889; neighbours 1 Ti at 1.97 Å, 3 Fe at 2.01–2.04 Å
O ×2 at 0.1647 0.5000 0.0646; neighbours 4 Fe at 1.95–1.99 Å
O ×4 at 0.4320 0.2366 0.0682; neighbours 1 Ti at 1.88 Å, 3 Fe at 1.96–2.13 Å
O ×2 at 0.0426 0.5000 0.1833; neighbours 1 Ti at 1.86 Å, 3 Fe at 1.97–2.12 Å
Volume 76.6 Å³ per formula unit, formation energy -2.214 eV/atom

---

Fe5Ti3O12
Space group P1 (No. 1), 40 atoms in the conventional cell
Cell: a = 5.461 Å, b = 7.427 Å, c = 10.123 Å, α = 89.94 °, β = 89.84 °, γ = 84.16 °
Ti ×1 at 0.7049 0.3540 0.0005; neighbours 6 O at 1.89–2.10 Å
Ti ×1 at 0.2969 0.1455 0.5013; neighbours 6 O at 1.86–2.11 Å
Ti ×1 at 0.7082 0.8531 0.0010; neighbours 6 O at 1.83–2.14 Å
Ti ×1 at 0.2020 0.3576 0.7497; neighbours 6 O at 1.84–2.17 Å
Ti ×1 at 0.7097 0.8522 0.4990; neighbours 6 O at 1.85–2.11 Å
Ti ×1 at 0.2102 0.3503 0.2509; neighbours 6 O at 1.86–2.18 Å
Fe ×1 at 0.2855 0.1388 0.0018; neighbours 6 O at 1.92–2.14 Å
Fe ×1 at 0.7900 0.6447 0.7471; neighbours 6 O at 1.93–2.15 Å
Fe ×1 at 0.2123 0.8512 0.7501; neighbours 6 O at 1.93–2.14 Å
Fe ×1 at 0.2937 0.6449 0.0012; neighbours 6 O at 2.03–2.18 Å
Fe ×1 at 0.7132 0.3599 0.4997; neighbours 6 O at 1.99–2.20 Å
Fe ×1 at 0.7839 0.1457 0.7531; neighbours 6 O at 2.02–2.24 Å
Fe ×1 at 0.7870 0.6505 0.2496; neighbours 6 O at 1.94–2.11 Å
Fe ×1 at 0.2066 0.8514 0.2498; neighbours 6 O at 2.00–2.15 Å
Fe ×1 at 0.2903 0.6464 0.4967; neighbours 6 O at 2.04–2.17 Å
Fe ×1 at 0.7922 0.1472 0.2490; neighbours 6 O at 2.02–2.21 Å
O ×1 at 0.6675 0.5883 0.9255; neighbours 2 Ti at 1.89–2.14 Å, 2 Fe at 1.98–2.18 Å
O ×1 at 0.9933 0.2572 0.9112; neighbours 2 Ti at 1.89–2.17 Å, 2 Fe at 1.97–2.18 Å
O ×1 at 0.1601 0.5921 0.8195; neighbours 1 Ti at 1.87 Å, 3 Fe at 2.03–2.15 Å
O ×1 at 0.1665 0.0978 0.6705; neighbours 2 Ti at 1.90–2.12 Å, 2 Fe at 1.99–2.24 Å
O ×1 at 0.3520 0.9052 0.9191; neighbours 3 Fe at 1.93–2.16 Å, 1 Ti at 2.12 Å
O ×1 at 0.5035 0.7510 0.6544; neighbours 3 Fe at 1.93–2.17 Å, 1 Ti at 2.11 Å
O ×1 at 0.4760 0.2640 0.8528; neighbours 2 Ti at 1.90–2.10 Å, 2 Fe at 2.08–2.10 Å
O ×1 at 0.6520 0.0897 0.5656; neighbours 2 Ti at 1.89–2.05 Å, 2 Fe at 2.09–2.17 Å
O ×1 at 0.6488 0.6057 0.4218; neighbours 3 Fe at 1.94–2.09 Å, 1 Ti at 2.05 Å
O ×1 at 0.8496 0.8958 0.8333; neighbours 1 Ti at 1.90 Å, 3 Fe at 2.02–2.14 Å
O ×1 at 0.8561 0.3998 0.6822; neighbours 3 Fe at 1.93–2.09 Å, 1 Ti at 2.01 Å
O ×1 at 0.0268 0.2474 0.4045; neighbours 2 Ti at 1.87–2.04 Å, 2 Fe at 2.06–2.21 Å
O ×1 at 0.9874 0.7580 0.5970; neighbours 1 Ti at 1.89 Å, 3 Fe at 2.04–2.14 Å
O ×1 at 0.1482 0.5848 0.3160; neighbours 1 Ti at 1.86 Å, 3 Fe at 2.06–2.14 Å
O ×1 at 0.1494 0.1031 0.1735; neighbours 3 Fe at 1.92–2.09 Å, 1 Ti at 2.06 Å
O ×1 at 0.3422 0.3933 0.5875; neighbours 2 Ti at 1.84–2.07 Å, 2 Fe at 2.09–2.20 Å
O ×1 at 0.3515 0.9150 0.4284; neighbours 2 Ti at 1.86–2.09 Å, 2 Fe at 2.05–2.17 Å
O ×1 at 0.5049 0.7534 0.1481; neighbours 3 Fe at 1.94–2.10 Å, 1 Ti at 2.04 Å
O ×1 at 0.4877 0.2569 0.3446; neighbours 2 Ti at 1.86–2.11 Å, 2 Fe at 2.02–2.18 Å
O ×1 at 0.6545 0.0913 0.0633; neighbours 2 Ti at 1.87–2.10 Å, 2 Fe at 2.08–2.11 Å
O ×1 at 0.8471 0.8954 0.3364; neighbours 1 Ti at 1.85 Å, 3 Fe at 2.06–2.14 Å
O ×1 at 0.8471 0.4081 0.1637; neighbours 2 Ti at 1.89–2.18 Å, 2 Fe at 2.00–2.17 Å
O ×1 at 0.9812 0.7619 0.0939; neighbours 1 Ti at 1.83 Å, 3 Fe at 2.06–2.15 Å
O ×1 at 0.3601 0.3916 0.0867; neighbours 2 Ti at 1.89–2.07 Å, 2 Fe at 2.07–2.14 Å
Volume 204.2 Å³ per formula unit, formation energy -2.344 eV/atom

---

Fe5TiO8
Space group R-3m (No. 166), 42 atoms in the conventional cell
Cell: a = 5.952 Å, c = 14.554 Å
Ti ×3 at 0.6667 0.3333 0.8333; neighbours 6 O at 1.99 Å
Fe ×6 at 0.6667 0.3333 0.2042; neighbours 4 O at 1.88 Å
Fe ×9 at 0.8333 0.1667 0.6667; neighbours 6 O at 2.03–2.12 Å
O ×6 at 0.6667 0.3333 0.0748; neighbours 4 Fe at 1.88–2.03 Å
O ×18 at 0.8249 0.1751 0.9111; neighbours 3 Fe at 1.90–2.12 Å, 1 Ti at 1.99 Å
Volume 148.8 Å³ per formula unit, formation energy -1.943 eV/atom
Same arrangement of atoms: MnFe5O8, Co5CuO8, NiFe5O8, Li5CuF8

---

Fe3Ti4O12
Space group Im-3 (No. 204), 38 atoms in the conventional cell
Cell: a = 7.372 Å
Ti ×8 at 0.7500 0.2500 0.7500; neighbours 6 O at 1.95 Å
Fe ×6 at 0.0000 0.5000 0.5000; neighbours 4 O at 1.97 Å
O ×24 at 0.6901 0.5000 0.1870; neighbours 2 Ti at 1.95 Å, 1 Fe at 1.97 Å
Volume 200.3 Å³ per formula unit, formation energy -2.556 eV/atom
Same arrangement of atoms: Cu3Ni4O12, Cu3Cr4O12, Cu3Mn4O12, Cu3W4O12